# Relaxed crystal structures (computed, machine-learned potential, ±3 kJ/mol per atom)

MgCoPb2WO6
Space group P1 (No. 1), 11 atoms in the conventional cell
Cell: a = 5.383 Å, b = 5.551 Å, c = 6.721 Å, α = 66.12 °, β = 69.67 °, γ = 65.44 °
Mg ×1 at 0.1811 0.4966 0.9968; neighbours 6 O at 2.02–2.27 Å
Co ×1 at 0.9502 0.5369 0.5170; neighbours 2 O at 1.83 Å, 1 Pb at 2.63 Å
Pb ×1 at 0.6362 0.9860 0.6370; neighbours 3 O at 2.28–2.93 Å, 1 Co at 2.63 Å
Pb ×1 at 0.3995 0.7591 0.3122; neighbours 5 O at 2.22–3.02 Å
W ×1 at 0.9359 0.0731 0.0003; neighbours 6 O at 1.81–2.17 Å
O ×1 at 0.0473 0.3763 0.7893; neighbours 1 Co at 1.84 Å, 1 W at 1.88 Å, 1 Mg at 2.18 Å
O ×1 at 0.9944 0.8971 0.7898; neighbours 1 W at 1.90 Å, 1 Mg at 2.12 Å, 1 Pb at 2.28 Å
O ×1 at 0.9155 0.7001 0.2262; neighbours 1 Co at 1.83 Å, 1 W at 2.03 Å, 1 Mg at 2.06 Å, 2 Pb at 2.54–3.02 Å
O ×1 at 0.0131 0.1576 0.2103; neighbours 1 W at 1.87 Å, 1 Mg at 2.18 Å, 2 Pb at 2.37–2.93 Å
O ×1 at 0.5577 0.2119 0.0445; neighbours 1 W at 1.81 Å, 1 Mg at 2.02 Å, 1 Pb at 2.71 Å
O ×1 at 0.3691 0.8052 0.9765; neighbours 1 W at 2.17 Å, 2 Pb at 2.22–2.31 Å, 1 Mg at 2.27 Å
Volume 163.1 Å³ per formula unit, formation energy -1711 kJ/mol

MgCo4PrO12
Space group Pm (No. 6), 18 atoms in the conventional cell
Cell: a = 4.867 Å, b = 7.132 Å, c = 5.133 Å, β = 90.73 °
Pr ×1 at 0.0037 0.0000 0.9169; neighbours 10 O at 2.10–3.09 Å
Mg ×1 at 0.5374 0.5000 0.5875; neighbours 8 O at 2.03–2.54 Å
Co ×2 at 0.4965 0.2643 0.0118; neighbours 6 O at 1.81–1.95 Å
Co ×2 at 0.0024 0.7379 0.4849; neighbours 6 O at 1.80–1.96 Å
O ×2 at 0.1902 0.2045 0.1965; neighbours 2 Co at 1.80–1.83 Å, 1 Pr at 2.23 Å
O ×2 at 0.8117 0.3034 0.8061; neighbours 2 Co at 1.89–1.92 Å, 1 Mg at 2.23 Å, 1 Pr at 2.42 Å
O ×2 at 0.3053 0.1915 0.6981; neighbours 2 Co at 1.89–1.92 Å, 1 Pr at 2.31 Å, 1 Mg at 2.54 Å
O ×2 at 0.6829 0.3244 0.3115; neighbours 2 Co at 1.83 Å, 1 Mg at 2.03 Å
O ×1 at 0.3742 0.5000 0.9521; neighbours 2 Co at 1.81 Å, 1 Mg at 2.04 Å
O ×1 at 0.5921 0.0000 0.0362; neighbours 2 Co at 1.95 Å, 2 Pr at 2.10–2.92 Å
O ×1 at 0.1357 0.5000 0.4792; neighbours 2 Co at 1.82 Å, 1 Mg at 2.03 Å
O ×1 at 0.8828 0.0000 0.5066; neighbours 2 Co at 1.96 Å, 2 Pr at 2.18–3.09 Å
Volume 178.1 Å³ per formula unit, formation energy -2160 kJ/mol

MgCoPrO3
Space group Imm2 (No. 44), 12 atoms in the conventional cell
Cell: a = 3.163 Å, b = 4.082 Å, c = 10.750 Å
Pr ×2 at 0.0000 0.5000 0.1725; neighbours 8 O at 2.50–2.59 Å
Mg ×2 at 0.0000 0.5000 0.4720; neighbours 5 O at 2.01–2.05 Å
Co ×2 at 0.5000 0.0000 0.3487; neighbours 5 O at 2.04–2.21 Å
O ×2 at 0.0000 0.5000 0.6590; neighbours 1 Mg at 2.01 Å, 1 Co at 2.04 Å, 4 Pr at 2.59 Å
O ×2 at 0.0000 0.0000 0.4925; neighbours 2 Mg at 2.05 Å, 2 Co at 2.21 Å, 2 Pr at 2.50 Å
O ×2 at 0.5000 0.5000 0.3555; neighbours 2 Mg at 2.02 Å, 2 Co at 2.04 Å, 2 Pr at 2.52 Å
Volume 69.4 Å³ per formula unit, formation energy -1420 kJ/mol

RbMg14CoO16
Space group P4/mmm (No. 123), 32 atoms in the conventional cell
Cell: a = 8.637 Å, c = 4.230 Å
Rb ×1 at 0.5000 0.5000 0.0000; neighbours 14 O at 2.11–3.71 Å
Mg ×2 at 0.0000 0.5000 0.0000; neighbours 6 O at 1.91–2.21 Å
Mg ×4 at 0.0000 0.2478 0.5000; neighbours 6 O at 2.12–2.18 Å
Mg ×4 at 0.5000 0.2336 0.5000; neighbours 6 O at 2.02–2.30 Å
Mg ×4 at 0.2468 0.2468 0.0000; neighbours 6 O at 2.12–2.20 Å
Co ×1 at 0.0000 0.0000 0.0000; neighbours 6 O at 2.11 Å
O ×4 at 0.2438 0.0000 0.0000; neighbours 1 Co at 2.11 Å, 5 Mg at 2.12–2.21 Å
O ×4 at 0.2211 0.5000 0.0000; neighbours 5 Mg at 1.91–2.20 Å, 1 Rb at 2.41 Å
O ×4 at 0.2505 0.2505 0.5000; neighbours 6 Mg at 2.12–2.16 Å, 2 Rb at 3.71 Å
O ×1 at 0.0000 0.0000 0.5000; neighbours 2 Co at 2.11 Å, 4 Mg at 2.14 Å
O ×2 at 0.0000 0.5000 0.5000; neighbours 6 Mg at 2.02–2.18 Å
O ×1 at 0.5000 0.5000 0.5000; neighbours 2 Rb at 2.11 Å, 4 Mg at 2.30 Å
Volume 315.6 Å³ per formula unit, formation energy -8367 kJ/mol

RbMg6CoO8
Space group P4/mmm (No. 123), 16 atoms in the conventional cell
Cell: a = 4.420 Å, c = 8.701 Å
Rb ×1 at 0.5000 0.5000 0.5000; neighbours 6 O at 2.21–2.45 Å
Mg ×1 at 0.0000 0.0000 0.0000; neighbours 6 O at 2.16–2.21 Å
Mg ×1 at 0.0000 0.0000 0.5000; neighbours 6 O at 2.19–2.21 Å
Mg ×4 at 0.0000 0.5000 0.7625; neighbours 6 O at 2.07–2.28 Å
Co ×1 at 0.5000 0.5000 0.0000; neighbours 6 O at 1.90–2.21 Å
O ×2 at 0.5000 0.5000 0.7816; neighbours 1 Co at 1.90 Å, 4 Mg at 2.22 Å, 1 Rb at 2.45 Å
O ×2 at 0.0000 0.0000 0.7513; neighbours 6 Mg at 2.16–2.21 Å
O ×2 at 0.0000 0.5000 0.0000; neighbours 4 Mg at 2.07–2.21 Å, 2 Co at 2.21 Å
O ×2 at 0.0000 0.5000 0.5000; neighbours 2 Rb at 2.21 Å, 4 Mg at 2.21–2.28 Å
Volume 170.0 Å³ per formula unit, formation energy -3497 kJ/mol

RbMg14CoO16
Space group Pmmm (No. 47), 32 atoms in the conventional cell
Cell: a = 4.269 Å, b = 8.532 Å, c = 8.653 Å
Rb ×1 at 0.0000 0.5000 0.0000; neighbours 14 O at 2.13–3.70 Å
Mg ×1 at 0.0000 0.0000 0.5000; neighbours 6 O at 2.08–2.13 Å
Mg ×1 at 0.0000 0.5000 0.5000; neighbours 6 O at 1.91–2.19 Å
Mg ×2 at 0.5000 0.7614 0.0000; neighbours 6 O at 2.04–2.23 Å
Mg ×2 at 0.5000 0.7517 0.5000; neighbours 6 O at 2.12–2.18 Å
Mg ×2 at 0.5000 0.0000 0.7481; neighbours 6 O at 2.13–2.18 Å
Mg ×2 at 0.5000 0.5000 0.7360; neighbours 6 O at 2.04–2.28 Å
Mg ×4 at 0.0000 0.7525 0.7432; neighbours 6 O at 2.10–2.24 Å
Co ×1 at 0.0000 0.0000 0.0000; neighbours 6 O at 1.86–2.22 Å
O ×2 at 0.0000 0.0000 0.7433; neighbours 5 Mg at 2.10–2.13 Å, 1 Co at 2.22 Å
O ×2 at 0.0000 0.5000 0.7209; neighbours 5 Mg at 1.91–2.16 Å, 1 Rb at 2.41 Å
O ×4 at 0.5000 0.7497 0.7517; neighbours 6 Mg at 2.14–2.18 Å, 2 Rb at 3.70 Å
O ×1 at 0.5000 0.0000 0.0000; neighbours 4 Mg at 2.04–2.18 Å, 2 Co at 2.13 Å
O ×1 at 0.5000 0.5000 0.0000; neighbours 2 Rb at 2.13 Å, 4 Mg at 2.23–2.28 Å
O ×1 at 0.5000 0.0000 0.5000; neighbours 6 Mg at 2.12–2.15 Å
O ×1 at 0.5000 0.5000 0.5000; neighbours 6 Mg at 2.04–2.15 Å
O ×2 at 0.0000 0.7818 0.0000; neighbours 1 Co at 1.86 Å, 4 Mg at 2.14–2.24 Å, 1 Rb at 2.40 Å
O ×2 at 0.0000 0.7563 0.5000; neighbours 6 Mg at 2.08–2.19 Å
Volume 315.1 Å³ per formula unit, formation energy -8399 kJ/mol